Polymorphs of LaCl3O3 (computed, ±1.1 kcal/mol)

A) P1, 156.7 Å³ per formula unit, relative energy 73.0 kcal/mol; a = 4.174 Å, b = 5.466 Å, c = 7.720 Å, α = 73.1 °, β = 84.5 °, γ = 68.4 °
   La (0.944, 0.947, 0.957): 4 O at 2.46–2.62 Å, 7 Cl at 2.89–3.56 Å
   Cl (0.233, 0.368, 0.957): 3 La at 2.94–3.01 Å
   Cl (0.523, 0.804, 0.315): 2 O at 1.56–1.61 Å, 2 La at 3.19–3.56 Å
   Cl (0.510, 0.911, 0.702): 2 La at 2.89–2.92 Å
   O (0.833, 0.907, 0.281): 1 Cl at 1.56 Å, 1 La at 2.46 Å
   O (0.500, 0.738, 0.127): 1 Cl at 1.61 Å, 2 La at 2.48–2.59 Å
   O (0.958, 0.326, 0.661): 1 La at 2.62 Å
B) P2_1/m, 150.8 Å³ per formula unit, relative energy 0.0 kcal/mol; a = 8.537 Å, b = 4.036 Å, c = 9.299 Å, β = 109.7 °
   La (0.751, 0.750, 0.003): 3 O at 2.38–3.37 Å, 8 Cl at 2.92–3.56 Å
   Cl (0.504, 0.750, 0.156): 3 La at 2.92–2.97 Å
   Cl (0.889, 0.250, 0.844): 3 La at 2.92–2.97 Å
   Cl (0.875, 0.250, 0.338): 1 O at 1.68 Å, 2 La at 3.56 Å
   O (0.609, 0.750, 0.618): 1 O at 1.21 Å, 1 La at 3.37 Å
   O (0.307, 0.250, 0.464): 1 O at 1.21 Å
   O (0.805, 0.250, 0.147): 1 Cl at 1.68 Å, 2 La at 2.38 Å